## Relaxed crystal structures (computed, ±3 kJ/mol per atom)

Rb2TlGaI6
Space group Fm-3m (No. 225), 40 atoms in the conventional cell
Cell: a = 11.915 Å
Rb ×8 at 0.7500 0.7500 0.2500; neighbours 12 I at 4.22 Å
Tl ×4 at 0.5000 0.0000 0.5000; neighbours 6 I at 3.20 Å
Ga ×4 at 0.0000 0.0000 0.5000; neighbours 6 I at 2.76 Å
I ×24 at 0.7316 0.0000 0.0000; neighbours 1 Ga at 2.76 Å, 1 Tl at 3.20 Å, 4 Rb at 4.22 Å
Volume 422.9 Å³ per formula unit, formation energy -918 kJ/mol

TbGaI
Space group P-3m1 (No. 164), 6 atoms in the conventional cell
Cell: a = 4.160 Å, c = 11.390 Å
Tb ×2 at 0.0000 0.0000 0.1769; neighbours 3 I at 3.12 Å
Ga ×2 at 0.3333 0.6667 0.0276; neighbours 3 Ga at 2.48 Å
I ×2 at 0.3333 0.6667 0.6480; neighbours 3 Tb at 3.12 Å
Volume 85.4 Å³ per formula unit, formation energy -345 kJ/mol